Median bond lengths in relaxed crystals (computed)

bond,neighbours,"average length, median (Å)","average length, middle 80% (Å)",crystals,example
Zr–N,3,2.09,2.05–2.26,4,Ba3ZrN3
Nb–N,3,2.16,1.94–2.20,10,Nb40N21O16
Ru–N,3,1.92,1.85–2.05,8,KRuN
Rh–N,3,1.90,1.80–1.97,5,Sr3RhN3
Ag–N,3,2.34,2.24–2.64,10,AgC4N3
Cd–N,3,2.25,2.21–2.45,14,Cd2MnN2


Nb(V)–N: neighbours 4; average length, median 1.95 Å; average length, middle 80% 1.92–1.97 Å; crystals 15; example CsNbN2. Mo(V)–N: neighbours 4; average length, median 1.89 Å; average length, middle 80% 1.87–1.92 Å; crystals 7; example CsMoN2. Ru(V)–N: neighbours 4; average length, median 1.88 Å; average length, middle 80% 1.86–1.91 Å; crystals 12; example CsRuN2.


bond,neighbours,"average length, median (Å)","average length, middle 80% (Å)",crystals,example
Hf–F,6,2.00,1.99–2.01,27,MnHf3F6
Ta–F,6,1.98,1.90–2.09,53,NiTa2N6F12
W–F,6,1.97,1.88–2.06,25,AlW3F15
Re–F,6,1.95,1.82–1.96,7,CsReF6
Os–F,6,1.89,1.83–2.03,8,OsH24C8N2F6
Ir–F,6,2.00,1.88–2.01,45,IrF3
Pt–F,6,1.93,1.88–1.93,35,DyPtF7
Au–F,6,2.09,1.89–2.40,59,Rb2TlAuF6
Hg–F,6,2.30,2.24–2.52,68,Cs2TlHgF6


bond,neighbours,"average length, median (Å)","average length, middle 80% (Å)",crystals,example
Hf–F,8,2.11,2.09–2.14,9,K3Ag2Hf4F23
Re–F,8,1.92,1.89–1.93,4,ReN2O4F8
Hg–F,8,2.39,2.36–2.45,8,HgXe5As2F22